Mixtures of solids and their lowest-energy products at 0 K (computed)

LaBr3 + PbBr2: no products of lower energy found
LaBr3 + TaBr5: no products of lower energy found
BaS + Cs: no products of lower energy found
YbBr3 + Co: no products of lower energy found
3 NbBr5 + 5 Ce = 3 Nb + 5 CeBr3   -28.19 ± 0.5 eV
ZrF4 + Cr: no products of lower energy found

LaBr3 + Hg: no products of lower energy found
PdS + TiS2: no products of lower energy found
Cs2S + Sm2S3 ⟶ 2 CsSmS2   -125 ± 18 kJ/mol
TlBr3 + WBr6: no products of lower energy found

Relaxed crystal structure (±3 kJ/mol per atom)

### SrLaBr5
Space group P2_1/m (No. 11), 14 atoms in the conventional cell
Cell: a = 7.855 Å, b = 4.429 Å, c = 13.472 Å, β = 91.63 °
Sr ×2; neighbours 8 Br at 3.01–3.62 Å
La ×2; neighbours 7 Br at 2.92–3.13 Å
Br ×2; neighbours 1 La at 2.94 Å, 2 Sr at 3.27 Å
Br ×2; neighbours 3 Sr at 3.01–3.05 Å
Br ×2; neighbours 3 La at 3.04–3.13 Å
Br ×2; neighbours 1 La at 2.92 Å, 2 Sr at 3.23 Å
Br ×2; neighbours 2 La at 2.95 Å, 1 Sr at 3.62 Å
Volume 234.3 Å³ per formula unit, formation energy -1536 kJ/mol

Crystal structures of BaLa2Br8 (±7 meV/atom)

1) P-1, 378.1 Å³ per formula unit, relative energy 0 meV/atom
   Ba: 8 Br at 3.16–3.46 Å
   La: 7 Br at 2.82–3.19 Å
   Br: 1 to 2 La at 2.82–3.19 Å, 1 Ba at 3.16–3.46 Å

2) I-4, 371.0 Å³ per formula unit, relative energy 20 meV/atom
   Ba: 8 Br at 3.19–3.84 Å
   La: 7 Br at 2.80–3.11 Å
   Br: 1 to 2 La at 2.80–3.11 Å, 1 Ba at 3.19–3.84 Å

Relaxed crystal structures (±0.07 eV per atom)

### BaLaBr5
Space group P2_1/c (No. 14), 56 atoms in the conventional cell
Cell: a = 7.393 Å, b = 16.085 Å, c = 16.539 Å, β = 116.17 °
Ba ×4 at 0.7490 0.1044 0.0036
Ba ×4 at 0.9345 0.1107 0.7243
La ×4 at 0.5727 0.1057 0.2972
La ×4 at 0.2521 0.2010 0.4903
Br ×4 at 0.1486 0.0615 0.1984
Br ×4 at 0.6275 0.9975 0.1587
Br ×4 at 0.4421 0.0795 0.6561
Br ×4 at 0.5935 0.1032 0.4814
Br ×4 at 0.0082 0.0512 0.3964
Br ×4 at 0.1677 0.0969 0.9759
Br ×4 at 0.8235 0.2387 0.8588
Br ×4 at 0.3314 0.2350 0.8395
Br ×4 at 0.0424 0.2662 0.0993
Br ×4 at 0.6059 0.2138 0.1350
Volume 220.6 Å³ per formula unit, formation energy -16.56 eV per formula unit

### Ba2Cu3HoO7
Space group Pmmm (No. 47), 13 atoms in the conventional cell
Cell: a = 3.801 Å, b = 3.862 Å, c = 11.604 Å
Ba ×2 at 0.0000 0.0000 0.8167
Ho ×1 at 0.0000 0.0000 0.5000
Cu ×2 at 0.5000 0.5000 0.6441
Cu ×1 at 0.5000 0.5000 0.0000
O ×1 at 0.5000 0.0000 0.0000
O ×2 at 0.0000 0.5000 0.6207
O ×2 at 0.5000 0.0000 0.6212
O ×2 at 0.5000 0.5000 0.8408
Volume 170.3 Å³ per formula unit, formation energy -27.39 eV per formula unit

### PuUC3
Space group I2_13 (No. 199), 40 atoms in the conventional cell
Cell: a = 8.068 Å
Pu ×8 at 0.2987 0.7013 0.2013
U ×8 at 0.9525 0.5475 0.4525
C ×12 at 0.5000 0.7500 0.9609
C ×12 at 0.5000 0.2500 0.7146
Volume 65.6 Å³ per formula unit, formation energy -1.57 eV per formula unit

### CuNdEuS3
Space group Pnma (No. 62), 24 atoms in the conventional cell
Cell: a = 10.945 Å, b = 4.046 Å, c = 11.348 Å
Nd ×4 at 0.5115 0.7500 0.8169
Eu ×4 at 0.1831 0.7500 0.0038
Cu ×4 at 0.7559 0.7500 0.2139
S ×4 at 0.6130 0.7500 0.0581
S ×4 at 0.9530 0.7500 0.1413
S ×4 at 0.7778 0.7500 0.8078
Volume 125.6 Å³ per formula unit, formation energy -11.79 eV per formula unit

### Te3IO3F15
Space group P2_1/c (No. 14), 88 atoms in the conventional cell
Cell: a = 14.335 Å, b = 9.622 Å, c = 10.181 Å, β = 90.84 °
Te ×4 at 0.9455 0.7245 0.8103
Te ×4 at 0.2923 0.8439 0.1028
Te ×4 at 0.3889 0.3578 0.1263
I ×4 at 0.1933 0.5229 0.0265
O ×4 at 0.2774 0.8104 0.4952
O ×4 at 0.2800 0.4650 0.1624
O ×4 at 0.1261 0.3336 0.0515
F ×4 at 0.1867 0.9289 0.0384
F ×4 at 0.0021 0.1386 0.0888
F ×4 at 0.0437 0.8932 0.3580
F ×4 at 0.9018 0.9116 0.1991
F ×4 at 0.1437 0.1547 0.2518
F ×4 at 0.5935 0.5466 0.0267
F ×4 at 0.3091 0.9931 0.2118
F ×4 at 0.6389 0.0680 0.0218
F ×4 at 0.3181 0.2308 0.0359
F ×4 at 0.4592 0.0162 0.7167
F ×4 at 0.3987 0.7709 0.1770
F ×4 at 0.6296 0.7631 0.2216
F ×4 at 0.9801 0.2165 0.3236
F ×4 at 0.5082 0.7548 0.4072
F ×4 at 0.2215 0.7653 0.2332
Volume 351.0 Å³ per formula unit, formation energy -38.97 eV per formula unit

### Ca7Cu17O24
Space group Pm (No. 6), 48 atoms in the conventional cell
Cell: a = 3.467 Å, b = 16.168 Å, c = 9.941 Å, β = 90.83 °
Ca ×2 at 0.3357 0.3775 0.9993
Ca ×2 at 0.3609 0.1275 0.0003
Ca ×2 at 0.6381 0.2520 0.5019
Ca ×1 at 0.6577 0.0000 0.5017
Cu ×2 at 0.8468 0.7472 0.8298
Cu ×1 at 0.8046 0.5000 0.8238
Cu ×1 at 0.8485 0.0000 0.8337
Cu ×2 at 0.8550 0.2525 0.1699
Cu ×1 at 0.8543 0.0000 0.1662
Cu ×1 at 0.8551 0.5000 0.1740
Cu ×2 at 0.1697 0.3780 0.3381
Cu ×2 at 0.1539 0.1258 0.3354
Cu ×1 at 0.5451 0.5000 0.5010
Cu ×2 at 0.1241 0.3802 0.6576
Cu ×2 at 0.1574 0.1261 0.6687
O ×2 at 0.8753 0.8731 0.8307
O ×2 at 0.8562 0.6229 0.8244
O ×2 at 0.6088 0.2538 0.9995
O ×1 at 0.5908 0.0000 0.9994
O ×1 at 0.6180 0.5000 0.0005
O ×2 at 0.8828 0.1267 0.1689
O ×2 at 0.8804 0.3766 0.1739
O ×2 at 0.1241 0.2524 0.3378
O ×1 at 0.1301 0.0000 0.3319
O ×1 at 0.1882 0.5000 0.3309
O ×2 at 0.4542 0.3841 0.5041
O ×2 at 0.4113 0.1249 0.5030
O ×2 at 0.1304 0.2532 0.6671
O ×1 at 0.1358 0.0000 0.6727
O ×1 at 0.9709 0.5000 0.6432
Volume 557.2 Å³ per formula unit, formation energy -72.30 eV per formula unit

Mixtures of solids and their lowest-energy products at 0 K

LaBr3 + Hg2Br2: no products of lower energy found

SrCl2 + Ta: no products of lower energy found

BBr3 + NiBr2: no products of lower energy found

TiCl4 + OsCl4: no products of lower energy found

MgBr2 + ZnBr2: no products of lower energy found

2 TiF4 + Co -> CoF2 + 2 TiF3
Formation energies (kJ/mol): TiF4 -1672; Co 0; CoF2 -673; TiF3 -1386.
ΔE = 1×(-673) + 2×(-1386) − 2×(-1672) − 1×(0) = -101 ± 20 kJ/mol

CaTe + UTe3: no products of lower energy found

CdTe + PtTe2: no products of lower energy found

Tb2Te3 + Ce2Te3: no products of lower energy found

NdF3 + Tl: no products of lower energy found